Relaxed crystal structure (computed, ±0.7 kcal/mol per atom)

Li12Ni3MnC4P4O28
Space group Pm (No. 6), 52 atoms in the conventional cell
Cell: a = 8.326 Å, b = 6.347 Å, c = 9.770 Å, β = 95.75 °
Li ×1 at 0.8950 0.0000 0.3968
Li ×1 at 0.8993 0.0000 0.8983
Li ×2 at 0.7281 0.2346 0.1332
Li ×2 at 0.7287 0.2340 0.6313
Li ×2 at 0.2745 0.7343 0.3652
Li ×2 at 0.2685 0.7336 0.8703
Li ×1 at 0.1036 0.5000 0.1037
Li ×1 at 0.1042 0.5000 0.6009
Mn ×1 at 0.3399 0.0000 0.6127
Ni ×1 at 0.6680 0.5000 0.3936
Ni ×1 at 0.6678 0.5000 0.8965
Ni ×1 at 0.3329 0.0000 0.1031
P ×1 at 0.5888 0.0000 0.3604
P ×1 at 0.5921 0.0000 0.8694
P ×1 at 0.4125 0.5000 0.1343
P ×1 at 0.4122 0.5000 0.6328
C ×1 at 0.9577 0.5000 0.3394
C ×1 at 0.9570 0.5000 0.8396
C ×1 at 0.0443 0.0000 0.1612
C ×1 at 0.0337 0.0000 0.6627
O ×1 at 0.9271 0.5000 0.4651
O ×1 at 0.9003 0.0000 0.1963
O ×1 at 0.9291 0.5000 0.9658
O ×1 at 0.8353 0.5000 0.2468
O ×1 at 0.8888 0.0000 0.6969
O ×1 at 0.8329 0.5000 0.7486
O ×2 at 0.6944 0.1881 0.4131
O ×2 at 0.6952 0.1886 0.9237
O ×1 at 0.5776 0.5000 0.0812
O ×1 at 0.5654 0.0000 0.2013
O ×1 at 0.5774 0.5000 0.5789
O ×1 at 0.5753 0.0000 0.7107
O ×1 at 0.4362 0.5000 0.2932
O ×1 at 0.4242 0.0000 0.4139
O ×1 at 0.4369 0.5000 0.7918
O ×1 at 0.4221 0.0000 0.9154
O ×2 at 0.3062 0.3121 0.0820
O ×2 at 0.3050 0.6856 0.5799
O ×1 at 0.1676 0.0000 0.2529
O ×1 at 0.1022 0.5000 0.3048
O ×1 at 0.1537 0.0000 0.7577
O ×1 at 0.0742 0.0000 0.0353
O ×1 at 0.1007 0.5000 0.8030
O ×1 at 0.0630 0.0000 0.5374
Volume 513.7 Å³ per formula unit, formation energy -2671 kcal/mol

Relaxed crystal structures (±0.05 eV/atom)

### Li2NbV3O8
Space group R-3m (No. 166), 42 atoms in the conventional cell
Cell: a = 5.907 Å, c = 14.694 Å
Li ×6 at 0.3333 0.6667 0.7953
Nb ×3 at 0.6667 0.3333 0.8333
V ×9 at 0.5000 0.0000 0.0000
O ×6 at 0.3333 0.6667 0.9312
O ×18 at 0.5145 0.4855 0.7491
Volume 148.0 Å³ per formula unit, formation energy -2.610 eV/atom
Same arrangement of atoms: Mg2Lu3CrS8, Mg2Co3TiS8, Li2Co3TiO8, Mg2In3TiS8

### ZrSb2
Space group Pnnm (No. 58), 24 atoms in the conventional cell
Cell: a = 9.935 Å, b = 14.895 Å, c = 3.877 Å
Zr ×4 at 0.6694 0.9931 0.5000
Zr ×4 at 0.9782 0.7488 0.0000
Sb ×4 at 0.8842 0.9419 0.0000
Sb ×4 at 0.6608 0.6573 0.0000
Sb ×4 at 0.7688 0.8015 0.5000
Sb ×4 at 0.9882 0.6028 0.5000
Volume 71.7 Å³ per formula unit, formation energy -0.681 eV/atom

### SiO2
Space group Fd-3m (No. 227), 24 atoms in the conventional cell, origin choice 2
Cell: a = 7.375 Å
Si ×8 at 0.6250 0.1250 0.6250
O ×16 at 0.7500 0.2500 0.5000
Volume 50.1 Å³ per formula unit, formation energy -3.152 eV/atom
Same arrangement of atoms: WN2

### Sm3MnGaS7
Space group P6_3 (No. 173), 24 atoms in the conventional cell
Cell: a = 9.813 Å, c = 6.062 Å
Sm ×6 at 0.1464 0.3769 0.7402
Mn ×2 at 0.0000 0.0000 0.5406
Ga ×2 at 0.3333 0.6667 0.1627
S ×6 at 0.0985 0.2437 0.3033
S ×6 at 0.4252 0.5173 0.0072
S ×2 at 0.3333 0.6667 0.5315
Volume 252.8 Å³ per formula unit, formation energy -1.883 eV/atom
Same arrangement of atoms: CoDy3GaSe7, Ce3AlTiS7, La3AlFeS7, Sm3MnAlS7

### CaTi8S16
Space group P-3m1 (No. 164), 25 atoms in the conventional cell
Cell: a = 6.790 Å, c = 12.444 Å
Ca ×1 at 0.0000 0.0000 0.5000
Ti ×6 at 0.5023 0.4977 0.2259
Ti ×2 at 0.0000 0.0000 0.2207
S ×6 at 0.8328 0.6656 0.6582
S ×6 at 0.8326 0.6652 0.1116
S ×2 at 0.3333 0.6667 0.6568
S ×2 at 0.3333 0.6667 0.1156
Volume 496.9 Å³ per formula unit, formation energy -1.531 eV/atom

### CaSn4S9
Space group Pmmn (No. 59), 28 atoms in the conventional cell, origin choice 2
Cell: a = 3.788 Å, b = 21.419 Å, c = 9.588 Å
Ca ×2 at 0.2500 0.2500 0.1013
Sn ×4 at 0.7500 0.4064 0.3279
Sn ×4 at 0.7500 0.3505 0.7316
S ×4 at 0.7500 0.9749 0.6476
S ×4 at 0.7500 0.9072 0.1822
S ×4 at 0.7500 0.3218 0.4943
S ×4 at 0.7500 0.3441 0.1276
S ×2 at 0.7500 0.2500 0.8573
Volume 388.9 Å³ per formula unit, formation energy -0.651 eV/atom